Relaxed crystal structures (computed, ±0.05 eV/atom)

### LiHSO4
Space group P2_1/c (No. 14), 28 atoms in the conventional cell
Cell: a = 5.088 Å, b = 7.269 Å, c = 8.432 Å, β = 91.21 °
Li ×4; neighbours 4 O at 1.86–1.98 Å
H ×4; neighbours 1 O at 0.99 Å
S ×4; neighbours 4 O at 1.43–1.55 Å
O ×4; neighbours 1 S at 1.46 Å, 2 Li at 1.97 Å
O ×4; neighbours 1 S at 1.46 Å, 1 Li at 1.93 Å
O ×4; neighbours 1 S at 1.43 Å, 1 Li at 1.86 Å
O ×4; neighbours 1 H at 0.99 Å, 1 S at 1.55 Å
Volume 77.9 Å³ per formula unit, formation energy -1.735 eV/atom

### LiFeHP2O7
Space group P-1 (No. 2), 48 atoms in the conventional cell
Cell: a = 6.391 Å, b = 8.719 Å, c = 9.904 Å, α = 95.14 °, β = 105.23 °, γ = 101.18 °
Li ×2; neighbours 5 O at 1.99–2.40 Å
Li ×2; neighbours 5 O at 1.86–2.26 Å
Fe ×2; neighbours 4 O at 2.00–2.06 Å
Fe ×2; neighbours 5 O at 1.96–2.44 Å
P ×2; neighbours 4 O at 1.47–1.59 Å
P ×2; neighbours 4 O at 1.49–1.61 Å
P ×2; neighbours 4 O at 1.49–1.60 Å
P ×2; neighbours 4 O at 1.49–1.59 Å
H ×2; neighbours 1 O at 0.99 Å
H ×2; neighbours 1 O at 0.98 Å
O ×2; neighbours 1 H at 0.99 Å, 1 P at 1.59 Å, 1 Li at 1.99 Å
O ×2; neighbours 1 P at 1.51 Å, 1 Fe at 2.04 Å, 1 Li at 2.06 Å
O ×2; neighbours 1 P at 1.52 Å, 1 Fe at 1.96 Å, 1 Li at 2.40 Å
O ×2; neighbours 1 P at 1.47 Å, 1 Li at 1.86 Å
O ×2; neighbours 1 P at 1.50 Å, 1 Fe at 2.07 Å, 1 Li at 2.14 Å
O ×2; neighbours 2 P at 1.58–1.61 Å
O ×2; neighbours 1 P at 1.49 Å, 1 Fe at 2.00 Å
O ×2; neighbours 1 P at 1.53 Å, 1 Fe at 2.00 Å
O ×2; neighbours 2 P at 1.59 Å
O ×2; neighbours 1 P at 1.52 Å, 1 Li at 2.04 Å, 1 Fe at 2.04 Å
O ×2; neighbours 1 P at 1.55 Å, 2 Fe at 2.06–2.44 Å
O ×2; neighbours 1 H at 0.98 Å, 1 P at 1.58 Å, 1 Li at 2.10 Å
O ×2; neighbours 1 P at 1.49 Å, 2 Li at 1.95–1.99 Å
O ×2; neighbours 1 P at 1.49 Å, 1 Fe at 2.06 Å, 1 Li at 2.26 Å
Volume 129.1 Å³ per formula unit, formation energy -2.199 eV/atom